Crystal structures (computed, ±0.7 kcal/mol per atom)

Li5CoMn2O8
Space group P-1 (No. 2), 16 atoms in the conventional cell
Cell: a = 4.955 Å, b = 5.619 Å, c = 5.623 Å, α = 60.16 °, β = 89.70 °, γ = 73.14 °
Li ×2 at 0.4983 0.0066 0.2686; neighbours 6 O at 2.00–2.17 Å
Li ×2 at 0.5026 0.5087 0.7519; neighbours 6 O at 1.97–2.14 Å
Li ×1 at 0.0000 0.0000 0.5000; neighbours 6 O at 2.00 Å
Mn ×1 at 0.0000 0.0000 0.0000; neighbours 6 O at 1.88–1.92 Å, 2 Mn at 2.82 Å
Mn ×1 at 0.0000 0.5000 0.5000; neighbours 6 O at 1.89–1.92 Å, 2 Mn at 2.82 Å
Co ×1 at 0.0000 0.5000 0.0000; neighbours 6 O at 1.92 Å
O ×2 at 0.2207 0.2582 0.8686; neighbours 2 Mn at 1.92 Å, 1 Co at 1.93 Å, 3 Li at 2.14–2.17 Å
O ×2 at 0.2246 0.7499 0.3619; neighbours 2 Mn at 1.90 Å, 4 Li at 2.00–2.14 Å
O ×2 at 0.2265 0.2731 0.3663; neighbours 1 Mn at 1.89 Å, 1 Co at 1.93 Å, 4 Li at 1.97–2.03 Å
O ×2 at 0.2259 0.7535 0.8869; neighbours 1 Mn at 1.88 Å, 1 Co at 1.92 Å, 4 Li at 2.00–2.08 Å
Volume 128.1 Å³ per formula unit, formation energy −760 kcal/mol

Li4Co2MnO7
Space group Cm (No. 8), 56 atoms in the conventional cell
Cell: a = 32.426 Å, b = 2.817 Å, c = 4.958 Å, β = 91.99 °
Li ×2 at 0.0740 0.0000 0.3591; neighbours 6 O at 2.09–2.22 Å
Li ×2 at 0.1372 0.5000 0.1974; neighbours 6 O at 1.86–2.32 Å
Li ×2 at 0.2130 0.0000 0.0706; neighbours 6 O at 1.98–2.16 Å
Li ×2 at 0.2889 0.5000 0.9370; neighbours 6 O at 2.04–2.13 Å
Li ×2 at 0.3602 0.0000 0.7858; neighbours 6 O at 2.04–2.15 Å
Li ×2 at 0.4306 0.5000 0.6355; neighbours 6 O at 2.00–2.17 Å
Li ×2 at 0.0026 0.5000 0.5049; neighbours 6 O at 1.93–2.20 Å
Li ×2 at 0.0739 0.5000 0.8587; neighbours 6 O at 1.99–2.10 Å
Mn ×2 at 0.0021 0.0000 0.9917; neighbours 6 O at 1.76–2.03 Å, 2 Mn at 2.82 Å
Mn ×2 at 0.2154 0.5000 0.5742; neighbours 6 O at 1.85–1.94 Å, 2 Mn at 2.82 Å
Co ×2 at 0.1422 0.0000 0.7156; neighbours 6 O at 1.83–2.05 Å
Co ×2 at 0.2872 0.0000 0.4314; neighbours 6 O at 1.89–1.94 Å
Co ×2 at 0.3577 0.5000 0.2869; neighbours 6 O at 1.90–1.93 Å
Co ×2 at 0.4283 0.0000 0.1424; neighbours 6 O at 1.90–1.93 Å
O ×2 at 0.0313 0.5000 0.1632; neighbours 2 Mn at 1.88 Å, 4 Li at 1.96–2.18 Å
O ×2 at 0.1109 0.0000 0.0148; neighbours 1 Co at 1.83 Å, 5 Li at 1.86–2.12 Å
O ×2 at 0.1806 0.5000 0.8635; neighbours 1 Mn at 1.85 Å, 2 Co at 2.00 Å, 3 Li at 2.02–2.21 Å
O ×2 at 0.2499 0.0000 0.7294; neighbours 2 Mn at 1.94 Å, 1 Co at 1.94 Å, 3 Li at 2.11–2.13 Å
O ×2 at 0.3205 0.5000 0.5810; neighbours 3 Co at 1.91–1.93 Å, 3 Li at 2.07–2.14 Å
O ×2 at 0.3911 0.0000 0.4350; neighbours 3 Co at 1.91 Å, 3 Li at 2.04–2.13 Å
O ×2 at 0.4610 0.5000 0.2920; neighbours 2 Co at 1.90 Å, 3 Li at 2.00–2.20 Å, 1 Mn at 2.03 Å
O ×2 at 0.1125 0.5000 0.5515; neighbours 2 Co at 1.88 Å, 4 Li at 1.95–2.09 Å
O ×2 at 0.1843 0.0000 0.4162; neighbours 2 Mn at 1.89 Å, 3 Li at 1.98–2.32 Å, 1 Co at 2.05 Å
O ×2 at 0.2532 0.5000 0.2798; neighbours 2 Co at 1.93 Å, 1 Mn at 1.94 Å, 3 Li at 2.09–2.16 Å
O ×2 at 0.3234 0.0000 0.1395; neighbours 3 Co at 1.89–1.92 Å, 3 Li at 2.04–2.15 Å
O ×2 at 0.3939 0.5000 0.9925; neighbours 3 Co at 1.90–1.93 Å, 3 Li at 2.04–2.17 Å
O ×2 at 0.4649 0.0000 0.8501; neighbours 1 Co at 1.90 Å, 2 Mn at 1.97 Å, 3 Li at 2.07–2.14 Å
O ×2 at 0.0315 0.0000 0.7002; neighbours 1 Mn at 1.76 Å, 5 Li at 1.93–2.22 Å
Volume 113.2 Å³ per formula unit, formation energy −611 kcal/mol

Li4Co2MnO7
Space group C2 (No. 5), 56 atoms in the conventional cell
Cell: a = 4.851 Å, b = 19.727 Å, c = 4.945 Å, β = 108.65 °
Li ×2 at 0.5000 0.4235 0.5000; neighbours 6 O at 1.96–2.21 Å
Li ×2 at 0.0000 0.3606 0.5000; neighbours 6 O at 2.07–2.16 Å
Li ×2 at 0.5000 0.2913 0.5000; neighbours 6 O at 1.94–2.19 Å
Li ×2 at 0.0000 0.2201 0.5000; neighbours 6 O at 2.03–2.15 Å
Li ×2 at 0.5000 0.1428 0.5000; neighbours 6 O at 2.06–2.09 Å
Li ×2 at 0.0000 0.0674 0.5000; neighbours 6 O at 1.95–2.15 Å
Li ×2 at 0.0000 0.4936 0.5000; neighbours 6 O at 2.01–2.19 Å
Li ×2 at 0.0000 0.4261 0.0000; neighbours 6 O at 1.98–2.06 Å
Mn ×2 at 0.5000 0.4962 0.0000; neighbours 6 O at 1.83–2.00 Å
Mn ×2 at 0.0000 0.1436 0.0000; neighbours 6 O at 1.89–1.92 Å
Co ×2 at 0.5000 0.3574 0.0000; neighbours 6 O at 1.92 Å
Co ×2 at 0.0000 0.2872 0.0000; neighbours 6 O at 1.87–1.98 Å
Co ×2 at 0.5000 0.2151 0.0000; neighbours 6 O at 1.89–1.93 Å
Co ×2 at 0.5000 0.0711 0.0000; neighbours 6 O at 1.88–1.96 Å
O ×4 at 0.7492 0.0051 0.2232; neighbours 1 Co at 1.88 Å, 1 Mn at 1.89 Å, 4 Li at 1.95–2.21 Å
O ×4 at 0.7199 0.4301 0.2305; neighbours 1 Mn at 1.83 Å, 1 Co at 1.93 Å, 4 Li at 1.96–2.08 Å
O ×4 at 0.2457 0.3527 0.2268; neighbours 2 Co at 1.87–1.92 Å, 4 Li at 1.94–2.07 Å
O ×4 at 0.7366 0.2851 0.2152; neighbours 3 Co at 1.89–1.92 Å, 3 Li at 2.03–2.16 Å
O ×4 at 0.2402 0.2123 0.2219; neighbours 1 Mn at 1.89 Å, 2 Co at 1.92–1.98 Å, 3 Li at 2.06–2.19 Å
O ×4 at 0.7442 0.1439 0.2206; neighbours 1 Mn at 1.90 Å, 2 Co at 1.93–1.96 Å, 3 Li at 2.09–2.15 Å
O ×4 at 0.2400 0.0727 0.2211; neighbours 1 Co at 1.92 Å, 2 Mn at 1.92–2.00 Å, 3 Li at 2.07–2.19 Å
Volume 112.1 Å³ per formula unit, formation energy −621 kcal/mol

---

Crystal structure (±0.03 eV/atom)

Li3CoMnO5
Space group Cm (No. 8), 40 atoms in the conventional cell
Cell: a = 23.345 Å, b = 2.825 Å, c = 4.977 Å, β = 95.15 °
Li ×2 at 0.1057 0.0000 0.7094; neighbours 6 O at 2.04–2.33 Å
Li ×2 at 0.1910 0.5000 0.9156; neighbours 6 O at 1.87–2.32 Å
Li ×2 at 0.2967 0.0000 0.1002; neighbours 6 O at 1.99–2.15 Å
Li ×2 at 0.4030 0.5000 0.2981; neighbours 6 O at 2.02–2.16 Å
Li ×2 at 0.0043 0.5000 0.4938; neighbours 6 O at 1.92–2.23 Å
Li ×2 at 0.1035 0.5000 0.2001; neighbours 6 O at 1.97–2.13 Å
Mn ×2 at 0.0024 0.0000 0.0051; neighbours 6 O at 1.75–2.05 Å
Mn ×2 at 0.2993 0.5000 0.5989; neighbours 6 O at 1.86–1.94 Å
Co ×2 at 0.1976 0.0000 0.3986; neighbours 6 O at 1.84–2.05 Å
Co ×2 at 0.3993 0.0000 0.7968; neighbours 6 O at 1.89–1.94 Å
O ×2 at 0.0427 0.5000 0.8586; neighbours 2 Mn at 1.88 Å, 4 Li at 1.95–2.21 Å
O ×2 at 0.1537 0.0000 0.0731; neighbours 1 Co at 1.84 Å, 5 Li at 1.87–2.04 Å
O ×2 at 0.2506 0.5000 0.2818; neighbours 1 Mn at 1.86 Å, 2 Co at 2.00 Å, 3 Li at 2.03–2.19 Å
O ×2 at 0.3468 0.0000 0.4712; neighbours 2 Mn at 1.94 Å, 1 Co at 1.94 Å, 3 Li at 2.10–2.16 Å
O ×2 at 0.4442 0.5000 0.6720; neighbours 2 Co at 1.90 Å, 3 Li at 2.02–2.23 Å, 1 Mn at 2.05 Å
O ×2 at 0.1561 0.5000 0.5388; neighbours 2 Co at 1.88 Å, 4 Li at 1.98–2.07 Å
O ×2 at 0.2560 0.0000 0.7307; neighbours 2 Mn at 1.89 Å, 3 Li at 1.99–2.32 Å, 1 Co at 2.05 Å
O ×2 at 0.3517 0.5000 0.9225; neighbours 1 Mn at 1.93 Å, 2 Co at 1.94 Å, 3 Li at 2.13–2.15 Å
O ×2 at 0.4500 0.0000 0.1151; neighbours 1 Co at 1.89 Å, 2 Mn at 1.98 Å, 3 Li at 2.05–2.17 Å
O ×2 at 0.0425 0.0000 0.3198; neighbours 1 Mn at 1.75 Å, 5 Li at 1.92–2.33 Å
Volume 81.7 Å³ per formula unit, formation energy -1.947 eV/atom